## Polymorphs of SrLu2O4 (computed, ±5 kJ/mol)

A) Cmcm, 97.9 Å³ per formula unit, energy above the lowest 24.3 kJ/mol; a = 3.291 Å, b = 10.890 Å, c = 10.931 Å
   Sr (0.500, 0.113, 0.250): 8 O at 2.43–3.00 Å
   Lu (0.000, 0.133, 0.928): 6 O at 2.14–2.33 Å
   O (0.500, 0.000, 0.000): 4 Lu at 2.33 Å, 2 Sr at 3.00 Å
   O (0.000, 0.051, 0.750): 2 Lu at 2.14 Å, 2 Sr at 2.43 Å
   O (0.000, 0.236, 0.108): 3 Lu at 2.21–2.26 Å, 2 Sr at 2.63 Å

B) Fd-3m, 110.4 Å³ per formula unit, energy above the lowest 31.7 kJ/mol; a = 9.595 Å; origin choice 2
   Sr (0.375, 0.875, 0.375): 4 O at 2.37 Å
   Lu (0.750, 0.750, 0.500): 6 O at 2.24 Å
   O (0.268, 0.982, 0.982): 3 Lu at 2.24 Å, 1 Sr at 2.37 Å

C) Pnma, 96.7 Å³ per formula unit, energy above the lowest 0.0 kJ/mol; a = 9.928 Å, b = 3.326 Å, c = 11.710 Å
   Sr (0.746, 0.250, 0.651): 8 O at 2.57–2.81 Å
   Lu (0.574, 0.250, 0.888): 6 O at 2.20–2.27 Å
   Lu (0.579, 0.250, 0.391): 6 O at 2.17–2.29 Å
   O (0.518, 0.750, 0.283): 3 Lu at 2.17–2.20 Å, 2 Sr at 2.73–2.81 Å
   O (0.576, 0.250, 0.076): 3 Lu at 2.21–2.27 Å, 2 Sr at 2.58 Å
   O (0.623, 0.750, 0.521): 3 Lu at 2.25–2.29 Å, 2 Sr at 2.57 Å
   O (0.710, 0.750, 0.830): 3 Lu at 2.22–2.25 Å, 2 Sr at 2.70 Å

---

## Polymorphs of SrMg (±1.3 kJ/mol)

A) P4/mmm, 72.4 Å³ per formula unit, relative energy 0.0 kJ/mol; a = 4.179 Å, c = 4.147 Å
   Sr (0.500, 0.500, 0.500): 8 Mg at 3.61 Å, 6 Sr at 4.15–4.18 Å
   Mg (0.000, 0.000, 0.000): 8 Sr at 3.61 Å

B) Amm2, 78.3 Å³ per formula unit, relative energy 12.0 kJ/mol; a = 5.328 Å, b = 10.781 Å, c = 8.184 Å
   Sr (0.500, 0.000, 0.419): 6 Mg at 3.64–3.91 Å, 8 Sr at 4.30–4.47 Å
   Sr (0.000, 0.697, 0.599): 6 Mg at 3.47–3.65 Å, 7 Sr at 4.25–4.47 Å
   Mg (0.500, 0.855, 0.821): 3 Mg at 3.12–3.15 Å, 6 Sr at 3.55–3.91 Å
   Mg (0.000, 0.000, 0.741): 4 Mg at 3.15 Å, 6 Sr at 3.47–3.75 Å

C) Pm-3m, 72.4 Å³ per formula unit, relative energy 0.0 kJ/mol; a = 4.169 Å
   Sr (0.500, 0.500, 0.500): 8 Mg at 3.61 Å, 6 Sr at 4.17 Å
   Mg (0.000, 0.000, 0.000): 8 Sr at 3.61 Å

D) C2/m, 72.9 Å³ per formula unit, relative energy 6.4 kJ/mol; a = 13.067 Å, b = 3.949 Å, c = 6.074 Å, β = 111.5 °
   Sr (0.897, 0.500, 0.670): 7 Mg at 3.67–3.79 Å, 6 Sr at 3.92–4.14 Å
   Mg (0.654, 0.500, 0.870): 2 Mg at 3.13 Å, 7 Sr at 3.67–3.79 Å

E) Amm2, 73.1 Å³ per formula unit, relative energy 13.4 kJ/mol; a = 5.702 Å, b = 5.722 Å, c = 13.445 Å
   Sr (0.000, 0.000, 0.036): 6 Mg at 3.62–3.93 Å, 7 Sr at 3.89–4.09 Å
   Sr (0.000, 0.000, 0.340): 8 Mg at 3.36–4.04 Å, 5 Sr at 3.89–4.09 Å
   Sr (0.500, 0.500, 0.047): 7 Mg at 3.53–4.03 Å, 6 Sr at 3.98–4.04 Å
   Mg (0.000, 0.500, 0.201): 2 Mg at 3.37 Å, 6 Sr at 3.42–3.62 Å
   Mg (0.500, 0.500, 0.335): 4 Mg at 3.33–3.37 Å, 9 Sr at 3.88–4.04 Å
   Mg (0.500, 0.000, 0.208): 2 Mg at 3.33 Å, 6 Sr at 3.36–3.67 Å

F) R-3m, 78.9 Å³ per formula unit, relative energy 36.4 kJ/mol; a = 4.038 Å, c = 16.772 Å
   Sr (0.000, 0.000, 0.500): 6 Mg at 3.64 Å, 6 Sr at 4.04 Å
   Mg (0.667, 0.333, 0.333): 6 Sr at 3.64 Å

---

## Polymorphs of SrMg14Al (±7 meV/atom)

a) Amm2, 382.2 Å³ per formula unit, relative energy 0 meV/atom
   Sr: 2 Al at 3.23 Å, 10 Mg at 3.27–3.31 Å
   Mg: 8 to 12 Mg at 3.10–3.36 Å, 0 to 1 Al at 3.02–3.21 Å, 0 to 2 Sr at 3.27–3.31 Å
   Al: 8 Mg at 3.02–3.21 Å, 2 Sr at 3.23 Å

b) P-6m2, 383.3 Å³ per formula unit, relative energy 15 meV/atom
   Sr: 12 Mg at 3.26–3.35 Å
   Mg: 10 to 12 Mg at 3.09–3.40 Å, 0 to 2 Al at 3.08–3.26 Å, 0 to 2 Sr at 3.26–3.35 Å
   Al: 12 Mg at 3.08–3.26 Å

---

## Polymorphs of SrMg14B

a) Cm, 378.1 Å³ per formula unit, energy above the lowest 69 meV/atom; a = 11.591 Å, b = 6.163 Å, c = 10.585 Å, β = 90.1 °
   Sr: 14 Mg at 3.18–3.88 Å, 2 B at 3.26 Å
   Mg: 5 to 12 Mg at 2.81–3.44 Å, 0 to 1 B at 2.48–2.55 Å, 0 to 2 Sr at 3.18–3.88 Å
   B: 6 Mg at 2.48–2.55 Å, 2 Sr at 3.26 Å

b) P1, 372.6 Å³ per formula unit, energy above the lowest 0 meV/atom; a = 6.284 Å, b = 6.396 Å, c = 9.644 Å, α = 92.2 °, β = 90.5 °, γ = 105.8 °
   Sr: 15 Mg at 3.36–4.10 Å
   Mg: 7 to 11 Mg at 2.89–3.48 Å, 0 to 2 Sr at 3.36–4.10 Å, 0 to 1 B at 2.36–2.61 Å
   B: 7 Mg at 2.36–2.61 Å